## Relaxed crystal structures (computed, ±0.05 eV per atom)

Pb2TaN3
Space group C2/c (No. 15), 48 atoms in the conventional cell
Cell: a = 6.049 Å, b = 10.980 Å, c = 13.153 Å, β = 90.22 °
Ta ×8 at 0.7572 0.4997 0.1630; neighbours 4 N at 1.94–1.96 Å
Pb ×8 at 0.7780 0.3215 0.3847; neighbours 4 N at 2.39–3.14 Å
Pb ×8 at 0.7783 0.1290 0.0804; neighbours 5 N at 2.38–2.95 Å
N ×4 at 0.5000 0.0494 0.2500; neighbours 2 Ta at 1.94 Å, 2 Pb at 2.93 Å
N ×8 at 0.8255 0.3426 0.1000; neighbours 1 Ta at 1.96 Å, 3 Pb at 2.38–2.47 Å
N ×8 at 0.6936 0.3836 0.5542; neighbours 1 Ta at 1.96 Å, 3 Pb at 2.39–2.54 Å
N ×4 at 0.0000 0.0021 0.2500; neighbours 2 Ta at 1.94 Å, 4 Pb at 2.95–3.14 Å
Volume 109.2 Å³ per formula unit, formation energy -0.06 eV per formula unit

---

Li2MnVP2O8F2
Space group P-1 (No. 2), 48 atoms in the conventional cell
Cell: a = 5.114 Å, b = 7.353 Å, c = 14.580 Å, α = 94.42 °, β = 91.77 °, γ = 109.61 °
Li ×2 at 0.9374 0.0322 0.2066; neighbours 1 F at 1.84 Å, 4 O at 2.03–2.16 Å
Li ×2 at 0.7346 0.6482 0.4589; neighbours 1 F at 1.85 Å, 4 O at 2.02–2.22 Å
Li ×2 at 0.3993 0.3291 0.1259; neighbours 1 F at 1.84 Å, 4 O at 1.99–2.24 Å
Mn ×1 at 0.0000 0.0000 0.0000; neighbours 4 O at 1.90–1.96 Å, 2 F at 2.08 Å
Mn ×2 at 0.6652 0.1613 0.6671; neighbours 4 O at 1.91–1.93 Å, 2 F at 2.10 Å
V ×1 at 0.0000 0.5000 0.0000; neighbours 4 O at 1.96 Å, 2 F at 1.97 Å
V ×2 at 0.6677 0.6630 0.6654; neighbours 4 O at 1.93–2.02 Å, 2 F at 1.94 Å
P ×2 at 0.8977 0.4553 0.2150; neighbours 4 O at 1.52–1.55 Å
P ×2 at 0.7661 0.2174 0.4544; neighbours 4 O at 1.52–1.54 Å
P ×2 at 0.5591 0.1081 0.8813; neighbours 4 O at 1.51–1.56 Å
O ×2 at 0.9810 0.3417 0.7361; neighbours 1 P at 1.52 Å, 1 Mn at 1.91 Å
O ×2 at 0.8572 0.2104 0.5555; neighbours 1 P at 1.54 Å, 1 Mn at 1.92 Å, 1 Li at 2.02 Å
O ×2 at 0.7670 0.9956 0.8897; neighbours 1 P at 1.56 Å, 1 Mn at 1.96 Å, 2 Li at 2.14–2.24 Å
O ×2 at 0.6497 0.0160 0.4038; neighbours 1 P at 1.52 Å, 1 Mn at 1.91 Å
O ×2 at 0.8053 0.4611 0.1145; neighbours 1 P at 1.53 Å, 1 V at 1.96 Å, 1 Li at 1.99 Å
O ×2 at 0.9598 0.6614 0.5837; neighbours 1 P at 1.53 Å, 1 V at 1.94 Å, 1 Li at 2.10 Å
O ×2 at 0.8935 0.6552 0.7799; neighbours 1 P at 1.55 Å, 1 V at 2.02 Å, 2 Li at 2.09–2.16 Å
O ×2 at 0.6264 0.3352 0.2549; neighbours 1 P at 1.53 Å, 1 V at 1.93 Å, 1 Li at 2.17 Å
O ×2 at 0.6770 0.3100 0.9291; neighbours 1 P at 1.51 Å, 1 V at 1.97 Å
O ×2 at 0.5576 0.3275 0.4490; neighbours 1 P at 1.54 Å, 1 V at 2.02 Å, 2 Li at 2.08–2.22 Å
O ×2 at 0.4728 0.1065 0.7790; neighbours 1 P at 1.54 Å, 1 Mn at 1.93 Å, 1 Li at 2.03 Å
O ×2 at 0.7181 0.0102 0.0802; neighbours 1 P at 1.54 Å, 1 Mn at 1.90 Å, 1 Li at 2.10 Å
F ×2 at 0.8342 0.6988 0.9767; neighbours 1 Li at 1.84 Å, 1 V at 1.97 Å, 1 Mn at 2.08 Å
F ×2 at 0.8327 0.9423 0.6899; neighbours 1 Li at 1.84 Å, 1 V at 1.94 Å, 1 Mn at 2.10 Å
F ×2 at 0.5022 0.3832 0.6438; neighbours 1 Li at 1.85 Å, 1 V at 1.94 Å, 1 Mn at 2.11 Å
Volume 171.3 Å³ per formula unit, formation energy -42.73 eV per formula unit

---

CeThUS5
Space group Pna2_1 (No. 33), 32 atoms in the conventional cell
Cell: a = 11.951 Å, b = 7.449 Å, c = 8.092 Å
Ce ×4 at 0.3223 0.5240 0.4998; neighbours 8 S at 2.88–3.03 Å
Th ×4 at 0.8214 0.9805 0.0001; neighbours 8 S at 2.80–3.05 Å
U ×4 at 0.4939 0.0728 0.2499; neighbours 8 S at 2.70–3.72 Å
S ×4 at 0.4996 0.4602 0.2513; neighbours 1 U at 2.89 Å, 2 Th at 2.94–2.98 Å, 2 Ce at 2.95 Å
S ×4 at 0.6036 0.8407 0.0403; neighbours 2 U at 2.70–2.75 Å, 1 Th at 2.82 Å, 1 Ce at 2.88 Å
S ×4 at 0.0987 0.6690 0.4585; neighbours 2 U at 2.70–2.77 Å, 1 Th at 2.80 Å, 1 Ce at 2.90 Å
S ×4 at 0.7166 0.1994 0.2506; neighbours 2 U at 2.82–3.72 Å, 2 Th at 2.89–2.94 Å, 2 Ce at 2.90–2.93 Å
S ×4 at 0.3142 0.8260 0.2495; neighbours 1 U at 2.83 Å, 2 Th at 2.97–3.05 Å, 2 Ce at 2.99–3.03 Å
Volume 180.1 Å³ per formula unit, formation energy -17.65 eV per formula unit

---

Ca2Al2H2SiO8
Space group Aea2 (No. 41), 120 atoms in the conventional cell
Cell: a = 12.425 Å, b = 12.424 Å, c = 8.804 Å
Ca ×8 at 0.6438 0.5005 0.6418; neighbours 6 O at 2.29–2.47 Å
Ca ×8 at 0.4995 0.1437 0.8582; neighbours 6 O at 2.29–2.49 Å
Al ×8 at 0.7477 0.7490 0.7500; neighbours 4 O at 1.74–1.78 Å
Al ×8 at 0.6211 0.6238 0.0003; neighbours 4 O at 1.74–1.77 Å
Si ×8 at 0.6275 0.3753 0.9996; neighbours 4 O at 1.63 Å
H ×8 at 0.8278 0.5124 0.8130; neighbours 1 O at 0.96 Å
H ×8 at 0.9874 0.6726 0.1867; neighbours 1 O at 0.96 Å
O ×8 at 0.6420 0.2848 0.8675; neighbours 1 Si at 1.63 Å, 1 Al at 1.77 Å, 1 Ca at 2.49 Å
O ×8 at 0.7188 0.3608 0.1310; neighbours 1 Si at 1.63 Å, 1 Al at 1.78 Å, 1 Ca at 2.44 Å
O ×8 at 0.8841 0.4994 0.8848; neighbours 1 H at 0.96 Å, 3 Ca at 2.29–2.32 Å
O ×8 at 0.6379 0.4936 0.9215; neighbours 1 Si at 1.63 Å, 1 Al at 1.77 Å, 1 Ca at 2.47 Å
O ×8 at 0.1332 0.7819 0.8553; neighbours 2 Al at 1.74 Å, 1 Ca at 2.38 Å
O ×8 at 0.9903 0.8626 0.0784; neighbours 1 Si at 1.63 Å, 1 Al at 1.77 Å, 1 Ca at 2.47 Å
O ×8 at 0.0010 0.6160 0.1156; neighbours 1 H at 0.96 Å, 3 Ca at 2.29–2.31 Å
O ×8 at 0.2145 0.3640 0.6462; neighbours 2 Al at 1.74 Å, 1 Ca at 2.44 Å
Volume 169.9 Å³ per formula unit, formation energy -45.29 eV per formula unit